Relaxed crystal structures (calculated, ±5 kJ/mol per atom)

NdSm3
Space group Pm-3m (No. 221), 4 atoms in the conventional cell
Cell: a = 5.055 Å
Nd ×1 at 0.0000 0.0000 0.0000
Sm ×3 at 0.0000 0.5000 0.5000
Volume 129.2 Å³ per formula unit, formation energy 5 kJ/mol

---

LiWPO5
Space group Pmn2_1 (No. 31), 32 atoms in the conventional cell
Cell: a = 6.537 Å, b = 7.359 Å, c = 7.372 Å
Li ×4 at 0.7383 0.7635 0.0053
P ×2 at 0.5000 0.8802 0.6367
P ×2 at 0.5000 0.3757 0.8662
W ×2 at 0.0000 0.8917 0.7339
W ×2 at 0.0000 0.3930 0.7709
O ×2 at 0.0000 0.7999 0.4747
O ×2 at 0.5000 0.8504 0.1608
O ×4 at 0.6868 0.8836 0.7613
O ×2 at 0.0000 0.9498 0.0143
O ×2 at 0.0000 0.2923 0.0223
O ×2 at 0.5000 0.3571 0.3162
O ×4 at 0.3127 0.3807 0.7407
O ×2 at 0.0000 0.4543 0.4891
Volume 88.7 Å³ per formula unit, formation energy -1751 kJ/mol

---

Re3Bi
Space group P2_1/m (No. 11), 8 atoms in the conventional cell
Cell: a = 4.771 Å, b = 4.338 Å, c = 7.710 Å, β = 97.00 °
Re ×2 at 0.3301 0.7500 0.0023
Re ×2 at 0.8947 0.7500 0.1753
Re ×2 at 0.8044 0.7500 0.8292
Bi ×2 at 0.7302 0.2500 0.3948
Volume 79.2 Å³ per formula unit, formation energy 244 kJ/mol

---

SmNi3Ge3
Space group I4/mmm (No. 139), 28 atoms in the conventional cell
Cell: a = 4.111 Å, c = 24.883 Å
Sm ×4 at 0.5000 0.5000 0.1531
Ni ×4 at 0.5000 0.5000 0.2968
Ni ×8 at 0.5000 0.0000 0.0539
Ge ×2 at 0.0000 0.0000 0.0000
Ge ×2 at 0.5000 0.5000 0.0000
Ge ×4 at 0.0000 0.0000 0.1104
Ge ×4 at 0.5000 0.0000 0.2500
Volume 105.1 Å³ per formula unit, formation energy -409 kJ/mol

---

MgMn6O7F5
Space group P1 (No. 1), 19 atoms in the conventional cell
Cell: a = 5.157 Å, b = 5.882 Å, c = 7.424 Å, α = 81.08 °, β = 82.98 °, γ = 79.65 °
Mg ×1 at 0.0442 0.6326 0.8253
Mn ×1 at 0.5283 0.5128 0.0134
Mn ×1 at 0.4865 0.1657 0.3213
Mn ×1 at 0.5271 0.8386 0.6523
Mn ×1 at 0.0301 0.6918 0.3287
Mn ×1 at 0.7887 0.3360 0.6400
Mn ×1 at 0.0359 0.0360 0.0149
O ×1 at 0.8718 0.6806 0.5772
O ×1 at 0.8575 0.9844 0.2408
O ×1 at 0.8701 0.3408 0.9163
O ×1 at 0.5931 0.4484 0.2532
O ×1 at 0.5846 0.1310 0.5581
O ×1 at 0.4298 0.5523 0.7648
O ×1 at 0.1765 0.7025 0.0744
F ×1 at 0.7105 0.8267 0.9063
F ×1 at 0.3449 0.8720 0.4032
F ×1 at 0.3567 0.1835 0.0809
F ×1 at 0.1029 0.3583 0.4032
F ×1 at 0.1609 0.9795 0.7589
Volume 217.8 Å³ per formula unit, formation energy -4357 kJ/mol

---

Ba4MgSi2N6
Space group Fddd (No. 70), 104 atoms in the conventional cell, origin choice 2
Cell: a = 7.883 Å, b = 11.242 Å, c = 20.304 Å
Ba ×16 at 0.3750 0.8750 0.2248
Ba ×16 at 0.3750 0.8750 0.0442
Mg ×8 at 0.3750 0.8750 0.8750
Si ×16 at 0.0330 0.8750 0.8750
N ×32 at 0.1646 0.8796 0.9435
N ×16 at 0.3750 0.2583 0.8750
Volume 224.9 Å³ per formula unit, formation energy -1385 kJ/mol

---

Ba8CuSi16
Space group P1 (No. 1), 25 atoms in the conventional cell
Cell: a = 6.878 Å, b = 8.547 Å, c = 11.867 Å, α = 93.95 °, β = 96.36 °, γ = 97.44 °
Ba ×1 at 0.6713 0.0657 0.2873
Ba ×1 at 0.1146 0.4855 0.7341
Ba ×1 at 0.2325 0.9937 0.7453
Ba ×1 at 0.7990 0.5912 0.2860
Ba ×1 at 0.7719 0.1270 0.9016
Ba ×1 at 0.2380 0.3305 0.4208
Ba ×1 at 0.2379 0.7059 0.0657
Ba ×1 at 0.6671 0.7366 0.5984
Cu ×1 at 0.0054 0.9469 0.4811
Si ×1 at 0.7060 0.5253 0.9069
Si ×1 at 0.3606 0.9623 0.4799
Si ×1 at 0.2096 0.3317 0.9787
Si ×1 at 0.9004 0.1491 0.5902
Si ×1 at 0.7410 0.7673 0.0371
Si ×1 at 0.1717 0.7170 0.5198
Si ×1 at 0.3703 0.1068 0.0229
Si ×1 at 0.7528 0.3577 0.4978
Si ×1 at 0.8883 0.7705 0.8633
Si ×1 at 0.1275 0.9213 0.3071
Si ×1 at 0.3992 0.3415 0.1593
Si ×1 at 0.5632 0.1768 0.6025
Si ×1 at 0.1593 0.0907 0.1614
Si ×1 at 0.0249 0.3260 0.1437
Si ×1 at 0.5351 0.7432 0.8579
Si ×1 at 0.3525 0.7297 0.3511
Volume 685.0 Å³ per formula unit, formation energy -711 kJ/mol

---

KLi2Ru6O12
Space group P-6 (No. 174), 21 atoms in the conventional cell
Cell: a = 9.454 Å, c = 2.741 Å
K ×1 at 0.3333 0.6667 0.5000
Li ×1 at 0.6667 0.3333 0.5000
Li ×1 at 0.0000 0.0000 0.0000
Ru ×3 at 0.9736 0.3234 0.5000
Ru ×3 at 0.6942 0.0116 0.0000
O ×3 at 0.8774 0.0762 0.5000
O ×3 at 0.7909 0.2572 0.0000
O ×3 at 0.0240 0.5532 0.5000
O ×3 at 0.6280 0.7736 0.0000
Volume 212.2 Å³ per formula unit, formation energy -2542 kJ/mol

* * *

Relaxed crystal structures (±0.05 eV/atom)

### Ho2Se3O9
Space group P2_1/c (No. 14), 56 atoms in the conventional cell
Cell: a = 6.733 Å, b = 7.974 Å, c = 15.461 Å, β = 114.02 °
Ho ×4 at 0.1403 0.7996 0.9501; neighbours 9 O at 2.31–2.50 Å
Ho ×4 at 0.7465 0.8012 0.5661; neighbours 10 O at 2.29–2.66 Å
Se ×4 at 0.8405 0.0384 0.7454; neighbours 3 O at 1.69 Å
Se ×4 at 0.5616 0.5573 0.3779; neighbours 3 O at 1.67–1.72 Å
Se ×4 at 0.2939 0.5388 0.1243; neighbours 3 O at 1.68–1.71 Å
O ×4 at 0.4458 0.7200 0.4098; neighbours 1 Se at 1.69 Å, 2 Ho at 2.38–2.52 Å
O ×4 at 0.1271 0.7089 0.1008; neighbours 1 Se at 1.70 Å, 2 Ho at 2.40–2.48 Å
O ×4 at 0.7727 0.8344 0.7228; neighbours 1 Se at 1.69 Å, 1 Ho at 2.37 Å
O ×4 at 0.5042 0.3851 0.4251; neighbours 1 Se at 1.67 Å, 2 Ho at 2.29–2.48 Å
O ×4 at 0.1459 0.3748 0.0646; neighbours 1 Se at 1.68 Å, 2 Ho at 2.31–2.48 Å
O ×4 at 0.6079 0.0744 0.4603; neighbours 1 Se at 1.71 Å, 3 Ho at 2.46–2.66 Å
O ×4 at 0.1817 0.0711 0.0337; neighbours 1 Se at 1.72 Å, 3 Ho at 2.48–2.57 Å
O ×4 at 0.9085 0.0646 0.6517; neighbours 1 Se at 1.70 Å, 2 Ho at 2.38–2.49 Å
O ×4 at 0.0799 0.0224 0.8425; neighbours 1 Se at 1.70 Å, 2 Ho at 2.35–2.64 Å
Volume 189.6 Å³ per formula unit, formation energy -2.101 eV/atom

### Yb2ZnTl
Space group Fm-3m (No. 225), 16 atoms in the conventional cell
Cell: a = 7.457 Å
Yb ×8 at 0.2500 0.2500 0.7500; neighbours 4 Zn at 3.23 Å, 4 Tl at 3.23 Å, 6 Yb at 3.73 Å
Tl ×4 at 0.5000 0.0000 0.5000; neighbours 8 Yb at 3.23 Å
Zn ×4 at 0.0000 0.0000 0.5000; neighbours 8 Yb at 3.23 Å
Volume 103.7 Å³ per formula unit, formation energy -0.396 eV/atom

### InH3O3
Space group P1 (No. 1), 28 atoms in the conventional cell
Cell: a = 6.826 Å, b = 6.863 Å, c = 6.880 Å, α = 109.54 °, β = 111.56 °, γ = 107.02 °
In ×1 at 0.4857 0.5102 0.4996; neighbours 6 O at 2.03–2.33 Å
In ×1 at 0.0149 0.0136 0.5019; neighbours 6 O at 2.04–2.45 Å
In ×1 at 0.9890 0.4817 0.9947; neighbours 6 O at 2.11–2.22 Å
In ×1 at 0.5040 0.9976 0.9582; neighbours 6 O at 2.03–2.44 Å
H ×1 at 0.8268 0.5227 0.3584; neighbours 1 O at 1.03 Å
H ×1 at 0.2998 0.3189 0.0231; neighbours 1 O at 1.02 Å
H ×1 at 0.2866 0.8279 0.4395; neighbours 1 O at 1.00 Å
H ×1 at 0.7160 0.0300 0.6620; neighbours 1 O at 1.02 Å
H ×1 at 0.5432 0.3758 0.8198; neighbours 1 O at 0.99 Å
H ×1 at 0.7056 0.7448 0.0452; neighbours 1 O at 0.98 Å
H ×1 at 0.6265 0.1616 0.4514; neighbours 1 O at 1.01 Å
H ×1 at 0.3451 0.0273 0.2954; neighbours 1 O at 1.00 Å
H ×1 at 0.9518 0.3141 0.2722; neighbours 1 O at 0.99 Å
H ×1 at 0.1779 0.4513 0.6303; neighbours 1 O at 0.98 Å
H ×1 at 0.3390 0.6560 0.9887; neighbours 1 O at 0.98 Å
H ×1 at 0.9737 0.6683 0.6442; neighbours 1 O at 0.98 Å
O ×1 at 0.8251 0.3318 0.1606; neighbours 1 H at 0.99 Å, 2 In at 2.16 Å
O ×1 at 0.5195 0.8367 0.6558; neighbours 2 In at 2.03–2.06 Å
O ×1 at 0.8417 0.6484 0.5045; neighbours 2 H at 0.98–1.03 Å, 2 In at 2.32–2.45 Å
O ×1 at 0.2948 0.4434 0.1510; neighbours 1 H at 1.02 Å, 2 In at 2.07–2.11 Å
O ×1 at 0.1531 0.8253 0.3103; neighbours 1 H at 1.00 Å, 2 In at 2.18 Å
O ×1 at 0.3130 0.1484 0.8268; neighbours 2 In at 2.03 Å
O ×1 at 0.7065 0.8733 0.1645; neighbours 1 H at 0.98 Å, 2 In at 2.12–2.17 Å
O ×1 at 0.8332 0.1598 0.6595; neighbours 1 H at 1.02 Å, 2 In at 2.17 Å
O ×1 at 0.6673 0.4972 0.8218; neighbours 1 H at 0.99 Å, 2 In at 2.13–2.15 Å
O ×1 at 0.1656 0.3308 0.4928; neighbours 1 H at 0.98 Å, 2 In at 2.15 Å
O ×1 at 0.4870 0.1557 0.3222; neighbours 2 H at 1.00 Å, 2 In at 2.33–2.44 Å
O ×1 at 0.2095 0.6706 0.8817; neighbours 1 H at 0.98 Å, 2 In at 2.22–2.27 Å
Volume 62.2 Å³ per formula unit, formation energy -1.361 eV/atom

### Sr4Al
Space group C2/m (No. 12), 10 atoms in the conventional cell
Cell: a = 14.579 Å, b = 4.069 Å, c = 10.260 Å, β = 134.15 °
Sr ×4 at 0.2548 0.5000 0.1866; neighbours 2 Al at 3.42 Å, 10 Sr at 3.89–4.25 Å
Sr ×4 at 0.4330 0.0000 0.6723; neighbours 2 Al at 3.44 Å, 10 Sr at 3.89–4.34 Å
Al ×2 at 0.0000 0.0000 0.0000; neighbours 8 Sr at 3.42–3.44 Å
Volume 218.4 Å³ per formula unit, formation energy -0.039 eV/atom

### Li3Ta7O19
Space group P6_3/m (No. 176), 58 atoms in the conventional cell
Cell: a = 6.214 Å, c = 19.883 Å
Li ×6 at 0.5000 0.5000 0.5000; neighbours 2 O at 1.86 Å
Ta ×12 at 0.9684 0.6656 0.1551; neighbours 7 O at 1.90–2.41 Å
Ta ×2 at 0.0000 0.0000 0.5000; neighbours 6 O at 1.98 Å
O ×12 at 0.9467 0.7107 0.0547; neighbours 1 Li at 1.86 Å, 2 Ta at 1.98–2.03 Å
O ×6 at 0.9258 0.6331 0.2500; neighbours 2 Ta at 1.90 Å
O ×12 at 0.4187 0.3337 0.6500; neighbours 3 Ta at 2.00–2.41 Å
O ×4 at 0.0000 0.0000 0.6649; neighbours 3 Ta at 2.00 Å
O ×4 at 0.6667 0.3333 0.1391; neighbours 3 Ta at 2.00 Å
Volume 332.5 Å³ per formula unit, formation energy -2.952 eV/atom

### MgEuAl11O19
Space group P-3m1 (No. 164), 64 atoms in the conventional cell
Cell: a = 5.561 Å, c = 21.853 Å
Eu ×2 at 0.6667 0.3333 0.7443; neighbours 12 O at 2.48–2.79 Å
Mg ×2 at 0.6667 0.3333 0.4739; neighbours 4 O at 1.90–1.94 Å
Al ×6 at 0.3352 0.1676 0.6072; neighbours 6 O at 1.87–1.92 Å
Al ×6 at 0.6649 0.8325 0.1093; neighbours 6 O at 1.81–2.01 Å
Al ×2 at 0.6667 0.3333 0.3097; neighbours 6 O at 1.85–1.99 Å
Al ×2 at 0.3333 0.6667 0.8098; neighbours 6 O at 1.87–1.95 Å
Al ×2 at 0.0000 0.0000 0.2612; neighbours 4 O at 1.76–1.84 Å
Al ×1 at 0.0000 0.0000 0.5000; neighbours 6 O at 1.89 Å
Al ×1 at 0.0000 0.0000 0.0000; neighbours 6 O at 1.88 Å
Al ×2 at 0.3333 0.6667 0.9730; neighbours 4 O at 1.79 Å
O ×6 at 0.2970 0.1485 0.4435; neighbours 3 Al at 1.89 Å, 1 Mg at 1.90 Å
O ×6 at 0.6877 0.8438 0.9484; neighbours 4 Al at 1.79–2.01 Å
O ×2 at 0.0000 0.0000 0.3453; neighbours 4 Al at 1.84–1.92 Å
O ×2 at 0.0000 0.0000 0.8534; neighbours 3 Al at 1.81 Å
O ×6 at 0.0156 0.5078 0.3448; neighbours 3 Al at 1.85–1.88 Å, 1 Eu at 2.48 Å
O ×6 at 0.9909 0.4954 0.8499; neighbours 3 Al at 1.81–1.87 Å, 1 Eu at 2.79 Å
O ×2 at 0.6667 0.3333 0.5626; neighbours 3 Al at 1.87 Å, 1 Mg at 1.94 Å
O ×2 at 0.3333 0.6667 0.0556; neighbours 4 Al at 1.80–1.98 Å
O ×6 at 0.3612 0.1806 0.2485; neighbours 3 Al at 1.76–1.99 Å, 2 Eu at 2.79 Å
Volume 292.7 Å³ per formula unit, formation energy -3.466 eV/atom